Crystal structures (calculated, ±0.05 eV per atom)

### BN
Space group P1 (No. 1), 100 atoms in the conventional cell
Cell: a = 10.404 Å, b = 10.884 Å, c = 11.083 Å, α = 85.73 °, β = 85.96 °, γ = 89.68 °
B: neighbours 0 to 4 N at 1.26–1.65 Å, 0 to 3 B at 1.64–1.98 Å
N: neighbours 0 to 4 B at 1.26–1.65 Å, 0 to 1 N at 1.10 Å
Volume 25.0 Å³ per formula unit, formation energy -1.29 eV per formula unit

### LiCu2P
Space group P-3m1 (No. 164), 8 atoms in the conventional cell
Cell: a = 4.021 Å, c = 7.432 Å
Li ×2 at 0.3333 0.6667 0.4076; neighbours 4 Cu at 2.54–2.71 Å, 4 P at 2.54–2.60 Å, 3 Li at 2.70 Å
Cu ×2 at 0.6667 0.3333 0.9341; neighbours 4 P at 2.35–2.69 Å, 9 Cu at 2.52–3.15 Å, 1 Li at 2.54 Å
Cu ×2 at 0.0000 0.0000 0.2196; neighbours 3 P at 2.33 Å, 7 Cu at 2.59–3.26 Å, 3 Li at 2.71 Å
P ×2 at 0.3333 0.6667 0.7500; neighbours 7 Cu at 2.33–2.69 Å, 4 Li at 2.54–2.60 Å
Volume 52.0 Å³ per formula unit, formation energy -1.36 eV per formula unit

### Na5Mn2C2P2O14
Space group Pm (No. 6), 75 atoms in the conventional cell
Cell: a = 8.909 Å, b = 6.571 Å, c = 15.396 Å, β = 90.65 °
Na: neighbours 6 to 7 O at 2.23–3.00 Å
Mn: neighbours 6 O at 1.91–2.34 Å
P: neighbours 4 O at 1.52–1.58 Å
C: neighbours 3 O at 1.23–1.33 Å
O: neighbours 0 to 1 C at 1.23–1.33 Å, 2 to 4 Na at 2.23–3.00 Å, 0 to 1 Mn at 1.91–2.34 Å, 0 to 1 P at 1.52–1.58 Å
Volume 300.4 Å³ per formula unit, formation energy -56.08 eV per formula unit

### Cs2AlInH6
Space group Fm-3m (No. 225), 40 atoms in the conventional cell
Cell: a = 8.666 Å
Cs ×8 at 0.7500 0.7500 0.2500; neighbours 12 H at 3.09 Å
Al ×4 at 0.0000 0.0000 0.5000; neighbours 6 H at 1.78 Å
In ×4 at 0.5000 0.0000 0.5000; neighbours 6 H at 2.55 Å
H ×24 at 0.2055 0.0000 0.5000; neighbours 1 Al at 1.78 Å, 1 In at 2.55 Å, 4 Cs at 3.09 Å
Volume 162.7 Å³ per formula unit, formation energy -1.36 eV per formula unit
Same arrangement of atoms: Cs2HgScF6

* * *

Crystal structure (±1.2 kcal/mol per atom)

K5Pb3As3
Space group Pnma (No. 62), 44 atoms in the conventional cell
Cell: a = 19.352 Å, b = 11.999 Å, c = 6.495 Å
K ×8 at 0.1787 0.0479 0.2683; neighbours 4 As at 3.27–3.57 Å, 3 Pb at 3.63–4.04 Å, 7 K at 3.91–4.85 Å
K ×4 at 0.6190 0.2500 0.7625; neighbours 4 As at 3.54–3.65 Å, 3 Pb at 3.91–4.18 Å, 7 K at 4.06–4.53 Å
K ×4 at 0.8965 0.2500 0.9539; neighbours 3 As at 3.18–3.40 Å, 5 K at 3.62–4.53 Å, 6 Pb at 3.62–3.97 Å
K ×4 at 0.5000 0.5000 0.5000; neighbours 4 As at 3.39–3.49 Å, 4 Pb at 3.56–3.73 Å, 6 K at 3.62–4.15 Å
As ×4 at 0.0434 0.2500 0.2420; neighbours 2 Pb at 2.82 Å, 7 K at 3.40–3.59 Å
As ×8 at 0.6525 0.9507 0.7385; neighbours 2 Pb at 2.75–2.87 Å, 6 K at 3.18–3.65 Å
Pb ×8 at 0.9553 0.3832 0.4853; neighbours 2 As at 2.75–2.82 Å, 3 Pb at 3.20–3.30 Å, 6 K at 3.56–3.97 Å
Pb ×4 at 0.8066 0.2500 0.4450; neighbours 2 As at 2.87 Å, 2 Pb at 3.30 Å, 7 K at 3.63–4.18 Å
Volume 377.0 Å³ per formula unit, formation energy -101 kcal/mol